# Crystal structures of Zn2Cr3O8 (computed, ±8 kJ/mol)

A) P6_3mc, 134.3 Å³ per formula unit, energy above the lowest 0.0 kJ/mol; a = 5.758 Å, c = 9.356 Å
   Zn (0.667, 0.333, 0.024): 6 O at 2.07–2.12 Å
   Zn (0.667, 0.333, 0.425): 4 O at 1.94–1.96 Å
   Cr (0.675, 0.837, 0.243): 6 O at 1.85–1.99 Å
   O (0.838, 0.162, 0.148): 2 Cr at 1.85 Å, 1 Zn at 2.07 Å
   O (0.519, 0.481, 0.862): 2 Zn at 1.94–2.12 Å, 2 Cr at 1.95 Å
   O (0.000, 0.000, 0.352): 3 Cr at 1.92 Å
   O (0.333, 0.667, 0.134): 1 Zn at 1.96 Å, 3 Cr at 1.99 Å
B) P-1, 136.6 Å³ per formula unit, energy above the lowest 17.5 kJ/mol; a = 4.952 Å, b = 5.797 Å, c = 5.861 Å, α = 60.9 °, β = 70.7 °, γ = 89.1 °
   Zn (0.340, 0.311, 0.382): 4 O at 1.94–2.02 Å
   Cr (0.500, 0.000, 0.000): 6 O at 1.84–1.95 Å
   Cr (0.983, 0.259, 0.005): 6 O at 1.78–2.05 Å
   O (0.221, 0.616, 0.779): 2 Cr at 1.78–1.95 Å, 1 Zn at 2.02 Å
   O (0.248, 0.106, 0.783): 1 Zn at 1.94 Å, 3 Cr at 1.95–2.05 Å
   O (0.231, 0.666, 0.216): 2 Cr at 1.83–1.93 Å, 1 Zn at 1.96 Å
   O (0.251, 0.137, 0.195): 2 Cr at 1.84–1.92 Å, 1 Zn at 1.95 Å

---

# Crystal structures of ZnCrO2 (±3 kJ/mol)

A) P-1, 45.2 Å³ per formula unit, energy above the lowest 14.4 kJ/mol
   Zn: 2 to 5 O at 1.96–2.16 Å
   Cr: 4 to 6 O at 1.88–2.12 Å
   O: 2 to 3 Cr at 1.88–2.12 Å, 0 to 3 Zn at 1.96–2.16 Å
B) P-1, 49.0 Å³ per formula unit, energy above the lowest 36.5 kJ/mol
   Zn: 4 O at 1.89–2.05 Å
   Cr: 5 O at 1.96–2.35 Å
   O: 2 to 3 Cr at 1.96–2.35 Å, 1 to 3 Zn at 1.89–2.05 Å
C) C2/m, 48.4 Å³ per formula unit, energy above the lowest 38.2 kJ/mol
   Zn: 4 to 5 O at 1.91–2.15 Å
   Cr: 5 O at 1.96–2.46 Å
   O: 2 to 3 Cr at 1.96–2.46 Å, 1 to 3 Zn at 1.91–2.15 Å
D) P1, 43.6 Å³ per formula unit, energy above the lowest 0.0 kJ/mol
   Zn: 2 to 4 O at 1.89–2.10 Å, 0 to 1 Zn at 2.42 Å
   Cr: 3 to 6 O at 1.97–2.10 Å
   O: 0 to 3 Cr at 1.97–2.10 Å, 1 to 5 Zn at 1.89–2.10 Å

---

# Crystal structures of ZnCrF5 (±5 kJ/mol)

A) C2/c, 84.2 Å³ per formula unit, energy above the lowest 0.0 kJ/mol; a = 8.327 Å, b = 6.151 Å, c = 7.307 Å, β = 115.9 °
   Zn (0.500, 0.020, 0.250): 4 F at 1.91–2.01 Å
   Cr (0.500, 0.500, 0.000): 6 F at 1.88–1.92 Å
   F (0.500, 0.596, 0.750): 2 Cr at 1.92 Å
   F (0.247, 0.949, 0.636): 1 Cr at 1.88 Å, 1 Zn at 1.91 Å
   F (0.530, 0.201, 0.965): 1 Cr at 1.89 Å, 1 Zn at 2.01 Å
B) P2_1/c, 85.0 Å³ per formula unit, energy above the lowest 1.4 kJ/mol; a = 5.072 Å, b = 9.654 Å, c = 7.333 Å, β = 108.8 °
   Zn (0.002, 0.998, 0.728): 5 F at 1.91–2.20 Å
   Cr (0.586, 0.757, 0.877): 6 F at 1.87–1.91 Å
   F (0.890, 0.880, 0.910): 1 Cr at 1.90 Å, 1 Zn at 1.97 Å
   F (0.837, 0.607, 0.978): 1 Cr at 1.91 Å, 2 Zn at 2.02–2.20 Å
   F (0.643, 0.409, 0.718): 1 Cr at 1.87 Å, 1 Zn at 1.92 Å
   F (0.729, 0.142, 0.664): 1 Cr at 1.89 Å, 1 Zn at 1.91 Å
   F (0.610, 0.697, 0.634): 2 Cr at 1.90 Å

---

# Crystal structures of ZnCr2O5 (±7 meV/atom)

A) P2_1/m, 99.2 Å³ per formula unit, energy above the lowest 0 meV/atom; a = 3.393 Å, b = 11.794 Å, c = 5.233 Å, β = 108.7 °
   Zn (0.927, 0.750, 0.356): 4 O at 1.97–2.03 Å
   Cr (0.228, 0.601, 0.955): 5 O at 1.65–2.04 Å
   O (0.685, 0.250, 0.869): 2 Cr at 1.96 Å, 2 Zn at 2.03 Å
   O (0.207, 0.071, 0.913): 3 Cr at 1.85–2.04 Å
   O (0.066, 0.628, 0.628): 1 Cr at 1.65 Å, 1 Zn at 1.97 Å

B) P-1, 91.6 Å³ per formula unit, energy above the lowest 24 meV/atom; a = 3.224 Å, b = 4.807 Å, c = 11.864 Å, α = 89.8 °, β = 87.4 °, γ = 85.6 °
   Zn (0.304, 0.082, 0.269): 5 O at 1.99–2.20 Å
   Cr (0.721, 0.533, 0.104): 5 O at 1.66–2.04 Å
   Cr (0.227, 0.460, 0.606): 5 O at 1.69–2.07 Å
   O (0.218, 0.637, 0.749): 2 Cr at 1.90–1.94 Å, 2 Zn at 2.09–2.13 Å
   O (0.252, 0.381, 0.064): 3 Cr at 1.81–2.04 Å
   O (0.276, 0.380, 0.434): 3 Cr at 1.82–2.07 Å
   O (0.824, 0.878, 0.360): 1 Cr at 1.69 Å, 2 Zn at 2.15–2.20 Å
   O (0.411, 0.138, 0.858): 1 Cr at 1.66 Å, 1 Zn at 1.99 Å

---

# Crystal structures of MgZn2Cr2O8

1) P1, 151.0 Å³ per formula unit, energy above the lowest 0 meV/atom; a = 5.127 Å, b = 5.327 Å, c = 6.067 Å, α = 86.9 °, β = 69.1 °, γ = 77.3 °
   Mg: 6 O at 2.03–2.17 Å
   Zn: 4 to 6 O at 1.91–2.25 Å
   Cr: 4 O at 1.62–1.83 Å
   O: 1 Cr at 1.62–1.83 Å, 0 to 1 Mg at 2.03–2.17 Å, 0 to 2 Zn at 1.91–2.25 Å
2) Amm2, 150.9 Å³ per formula unit, energy above the lowest 36 meV/atom; a = 6.238 Å, b = 5.595 Å, c = 8.645 Å
   Mg: 4 O at 1.94–2.00 Å
   Zn: 6 O at 2.04–2.14 Å
   Cr: 4 O at 1.62–1.83 Å
   O: 1 Cr at 1.62–1.83 Å, 1 to 2 Zn at 2.04–2.14 Å, 0 to 1 Mg at 1.94–2.00 Å

---

# Crystal structures of Mg6CrZn (±5 kJ/mol)

a) Amm2, 162.0 Å³ per formula unit, relative energy 2.4 kJ/mol
   Mg: 8 Mg at 3.04–3.10 Å, 2 Zn at 3.07–3.10 Å, 2 Cr at 3.08–3.10 Å
   Mg: 8 Mg at 3.01–3.16 Å, 2 Cr at 3.02 Å, 2 Zn at 3.03 Å
   Mg: 2 Zn at 3.02 Å, 10 Mg at 3.03–3.15 Å
   Mg: 2 Cr at 3.00 Å, 10 Mg at 3.01–3.16 Å
   Zn: 10 Mg at 3.02–3.10 Å, 2 Cr at 3.08 Å
   Cr: 10 Mg at 3.00–3.10 Å, 2 Zn at 3.08 Å

b) Amm2, 162.1 Å³ per formula unit, relative energy 0.0 kJ/mol
   Mg: 2 Zn at 2.94–3.23 Å, 2 Cr at 3.01 Å, 8 Mg at 3.01–3.18 Å
   Mg: 10 Mg at 3.04–3.11 Å, 2 Zn at 3.10 Å
   Mg: 8 Mg at 3.01–3.18 Å, 2 Cr at 3.01–3.16 Å, 2 Zn at 3.03 Å
   Mg: 10 Mg at 3.04–3.09 Å, 2 Cr at 3.09 Å
   Zn: 10 Mg at 2.94–3.23 Å, 2 Cr at 2.97 Å
   Cr: 2 Zn at 2.97 Å, 10 Mg at 3.01–3.16 Å